# Mixtures of solids and their lowest-energy products at 0 K (computed, from a machine-learned potential)

PmN + 4 Al -> AlN + PmAl3
Formation energies (kJ/mol): PmN -319; Al 0; AlN -315; PmAl3 -192.
ΔE = 1×(-315) + 1×(-192) − 1×(-319) − 4×(0) = -188 ± 50 kJ/mol

NaI + LiI: no products of lower energy found


SnCl4 + AsCl3: no products of lower energy found

Lu2O3 + Ho2O3: no products of lower energy found


Ga2O3 + CO2: no products of lower energy found
CaO + Mn: no products of lower energy found


LiBr + Zr: no products of lower energy found
8 VF5 + 3 Au ⟶ Au3F8 + 8 VF4   -26 ± 80 kJ/mol
ThSe2 + Gd2Se3: no products of lower energy found